## Crystal structures (computed, from a machine-learned potential, ±1.2 kcal/mol per atom)

### KNb13O33
Space group P1 (No. 1), 47 atoms in the conventional cell
Cell: a = 3.841 Å, b = 11.401 Å, c = 15.313 Å, α = 89.15 °, β = 89.87 °, γ = 80.33 °
K ×1; neighbours 8 O at 2.61–3.51 Å
Nb ×1; neighbours 6 O at 1.76–2.31 Å
Nb ×1; neighbours 6 O at 1.76–2.31 Å
Nb ×1; neighbours 6 O at 1.78–2.34 Å
Nb ×1; neighbours 6 O at 1.78–2.34 Å
Nb ×1; neighbours 6 O at 1.82–2.22 Å
Nb ×1; neighbours 6 O at 1.82–2.22 Å
Nb ×1; neighbours 6 O at 1.81–2.22 Å
Nb ×1; neighbours 6 O at 1.81–2.22 Å
Nb ×1; neighbours 6 O at 1.79–2.22 Å
Nb ×1; neighbours 6 O at 1.79–2.22 Å
Nb ×1; neighbours 6 O at 1.77–2.38 Å
Nb ×1; neighbours 6 O at 1.77–2.38 Å
Nb ×1; neighbours 6 O at 1.77–2.07 Å
O ×1; neighbours 2 Nb at 1.82–2.02 Å
O ×1; neighbours 2 Nb at 1.82–2.02 Å
O ×1; neighbours 2 Nb at 1.81–2.07 Å
O ×1; neighbours 2 Nb at 1.81–2.07 Å
O ×1; neighbours 2 Nb at 1.76–2.17 Å
O ×1; neighbours 2 Nb at 1.76–2.17 Å
O ×1; neighbours 3 Nb at 1.99–2.22 Å
O ×1; neighbours 3 Nb at 1.99–2.22 Å
O ×1; neighbours 3 Nb at 1.99–2.31 Å, 1 K at 3.45 Å
O ×1; neighbours 3 Nb at 1.99–2.31 Å, 1 K at 3.45 Å
O ×1; neighbours 3 Nb at 1.99–2.22 Å
O ×1; neighbours 3 Nb at 1.99–2.22 Å
O ×1; neighbours 2 Nb at 1.79–2.08 Å
O ×1; neighbours 2 Nb at 1.79–2.08 Å
O ×1; neighbours 2 Nb at 1.77–2.22 Å
O ×1; neighbours 2 Nb at 1.77–2.22 Å
O ×1; neighbours 3 Nb at 1.98–2.24 Å, 1 K at 3.51 Å
O ×1; neighbours 3 Nb at 1.98–2.24 Å, 1 K at 3.51 Å
O ×1; neighbours 2 Nb at 1.84–2.00 Å
O ×1; neighbours 2 Nb at 1.84–2.00 Å
O ×1; neighbours 2 Nb at 1.87–1.94 Å
O ×1; neighbours 2 Nb at 1.87–1.94 Å
O ×1; neighbours 2 Nb at 1.95–1.98 Å, 2 K at 2.61 Å
O ×1; neighbours 2 Nb at 1.95–1.98 Å, 2 K at 2.61 Å
O ×1; neighbours 2 Nb at 1.86–1.95 Å
O ×1; neighbours 2 Nb at 1.86–1.95 Å
O ×1; neighbours 2 Nb at 1.82–2.00 Å
O ×1; neighbours 2 Nb at 1.82–2.00 Å
O ×1; neighbours 4 Nb at 2.01–2.38 Å
O ×1; neighbours 4 Nb at 2.01–2.38 Å
O ×1; neighbours 2 Nb at 1.77–2.07 Å
O ×1; neighbours 2 Nb at 1.78–2.11 Å
O ×1; neighbours 2 Nb at 1.78–2.11 Å
Volume 660.9 Å³ per formula unit, formation energy -3058 kcal/mol

---

### MoWTe2SeS
Space group P3m1 (No. 156), 12 atoms in the conventional cell
Cell: a = 3.357 Å, c = 35.694 Å
Te ×1; neighbours 3 W at 2.69 Å
Te ×1; neighbours 3 Mo at 2.69 Å
Te ×1; neighbours 3 Mo at 2.69 Å
Te ×1; neighbours 3 W at 2.69 Å
Mo ×1; neighbours 6 Te at 2.69 Å, 6 Mo at 3.36 Å
Mo ×1; neighbours 6 S at 2.45 Å
W ×1; neighbours 6 Se at 2.54 Å
W ×1; neighbours 6 Te at 2.69 Å, 6 W at 3.36 Å
Se ×1; neighbours 3 W at 2.54 Å
Se ×1; neighbours 3 W at 2.54 Å
S ×1; neighbours 3 Mo at 2.45 Å
S ×1; neighbours 3 Mo at 2.45 Å
Volume 174.2 Å³ per formula unit, formation energy -60 kcal/mol

---

### MgSn
Space group R-3m (No. 166), 6 atoms in the conventional cell
Cell: a = 3.487 Å, c = 13.378 Å
Mg ×3; neighbours 6 Sn at 3.00 Å, 6 Mg at 3.49 Å
Sn ×3; neighbours 6 Mg at 3.00 Å
Volume 47.0 Å³ per formula unit, formation energy -7 kcal/mol

---

### LiMnP4O12
Space group P-1 (No. 2), 72 atoms in the conventional cell
Cell: a = 7.349 Å, b = 9.430 Å, c = 12.796 Å, α = 89.97 °, β = 89.99 °, γ = 88.10 °
Li ×2; neighbours 6 O at 1.83–2.44 Å
Li ×2; neighbours 6 O at 1.83–2.46 Å
Mn ×2; neighbours 6 O at 1.87–2.23 Å
Mn ×2; neighbours 6 O at 1.87–2.23 Å
P ×2; neighbours 4 O at 1.48–1.57 Å
P ×2; neighbours 4 O at 1.47–1.58 Å
P ×2; neighbours 4 O at 1.46–1.59 Å
P ×2; neighbours 4 O at 1.46–1.61 Å
P ×2; neighbours 4 O at 1.46–1.61 Å
P ×2; neighbours 4 O at 1.46–1.59 Å
P ×2; neighbours 4 O at 1.47–1.58 Å
P ×2; neighbours 4 O at 1.48–1.56 Å
O ×2; neighbours 1 P at 1.48 Å, 1 Mn at 1.88 Å
O ×2; neighbours 1 P at 1.48 Å, 1 Mn at 1.87 Å
O ×2; neighbours 1 P at 1.46 Å, 1 Li at 1.83 Å
O ×2; neighbours 1 P at 1.46 Å, 1 Li at 1.83 Å
O ×2; neighbours 1 P at 1.49 Å, 1 Mn at 1.92 Å
O ×2; neighbours 1 P at 1.47 Å, 1 Mn at 2.15 Å
O ×2; neighbours 1 P at 1.49 Å, 1 Li at 2.07 Å, 1 Mn at 2.23 Å
O ×2; neighbours 1 P at 1.51 Å, 1 Mn at 1.94 Å, 1 Li at 2.17 Å
O ×2; neighbours 2 P at 1.57–1.61 Å, 1 Li at 2.44 Å
O ×2; neighbours 2 P at 1.58 Å, 1 Li at 2.44 Å
O ×2; neighbours 2 P at 1.56–1.59 Å
O ×2; neighbours 2 P at 1.57 Å
O ×2; neighbours 2 P at 1.57 Å
O ×2; neighbours 2 P at 1.56–1.59 Å
O ×2; neighbours 2 P at 1.58 Å, 1 Li at 2.44 Å
O ×2; neighbours 2 P at 1.56–1.61 Å, 1 Li at 2.46 Å
O ×2; neighbours 1 P at 1.49 Å, 1 Li at 2.07 Å, 1 Mn at 2.23 Å
O ×2; neighbours 1 P at 1.51 Å, 1 Mn at 1.94 Å, 1 Li at 2.16 Å
O ×2; neighbours 1 P at 1.49 Å, 1 Mn at 1.92 Å
O ×2; neighbours 1 P at 1.47 Å, 1 Mn at 2.15 Å
O ×2; neighbours 1 P at 1.46 Å, 1 Li at 1.83 Å
O ×2; neighbours 1 P at 1.46 Å, 1 Li at 1.83 Å
O ×2; neighbours 1 P at 1.48 Å, 1 Mn at 1.88 Å
O ×2; neighbours 1 P at 1.48 Å, 1 Mn at 1.87 Å
Volume 221.6 Å³ per formula unit, formation energy -989 kcal/mol

## Crystal structure (±3 kJ/mol per atom)

### MnOF
Space group P2_1 (No. 4), 18 atoms in the conventional cell
Cell: a = 4.529 Å, b = 4.479 Å, c = 9.396 Å, β = 91.10 °
Mn ×2 at 0.2162 0.5344 0.9172
Mn ×2 at 0.2879 0.4840 0.2470
Mn ×2 at 0.2820 0.4898 0.5856
O ×2 at 0.4641 0.6726 0.4073
O ×2 at 0.4171 0.6877 0.7547
O ×2 at 0.9280 0.8354 0.9169
F ×2 at 0.4823 0.7317 0.0815
F ×2 at 0.9906 0.7897 0.2534
F ×2 at 0.9537 0.7748 0.5730
Volume 31.8 Å³ per formula unit, formation energy -679 kJ/mol